## Polymorphs of RuTe2 (calculated, machine-learned potential, ±0.5 kcal/mol)

a) Pa-3, 64.8 Å³ per formula unit, relative energy 0.0 kcal/mol; a = 6.375 Å
   Te (0.373, 0.373, 0.373): 3 Ru at 2.64 Å, 1 Te at 2.80 Å
   Ru (0.000, 0.000, 0.000): 6 Te at 2.64 Å
b) Pnnm, 67.3 Å³ per formula unit, relative energy 1.2 kcal/mol; a = 5.267 Å, b = 6.382 Å, c = 4.005 Å
   Te (0.719, 0.367, 0.500): 3 Ru at 2.61–2.63 Å, 1 Te at 2.86 Å
   Ru (0.500, 0.000, 0.500): 6 Te at 2.61–2.63 Å


## Lowest-energy products of mixtures of solids, 0 K

RuTe2 + CuTe: no products of lower energy found
AuF3 + CsF ⟶ CsAuF4   -145 ± 4 kJ/mol
Tb2Se3 + Pb: no products of lower energy found
8 TiBr4 + 3 Nb ⟶ Nb3Br8 + 8 TiBr3   -625 ± 80 kJ/mol
RuO2 + Ir: no products of lower energy found
AcCl3 + GaCl3: no products of lower energy found